## Lowest-energy products of mixtures of solids, 0 K (computed)

Al2O3 + Yb2O3: no products of lower energy found
2 CrTe3 + 3 Pr2Te3 → Cr2Te3 + 6 PrTe2   −28 ± 16 kcal/mol
BaI2 + Ag: no products of lower energy found
LaBr3 + Nb: no products of lower energy found
IrF3 + Rh → Ir + RhF3   −22 ± 2 kcal/mol
GeBr4 + ZrBr4: no products of lower energy found


ErF3 + PbF4: no products of lower energy found

MoO3 + 2 Gd = Mo + Gd2O3
Formation energies (kcal/mol): MoO3 -180; Gd 0; Mo 0; Gd2O3 -440.
ΔE = 1×(0) + 1×(-440) − 1×(-180) − 2×(0) = -260 ± 3 kcal/mol

2 Sb2O5 + Rh = 3 SbO2 + RhSbO4
Formation energies (kcal/mol): Sb2O5 -243; Rh 0; SbO2 -110; RhSbO4 -188.
ΔE = 3×(-110) + 1×(-188) − 2×(-243) − 1×(0) = -32 ± 7 kcal/mol